Mixtures of solids and their lowest-energy products at 0 K (computed, machine-learned potential)

BeBr2 + 2 Na → Be + 2 NaBr   -3.69 ± 0.1 eV
3 PbSe2 + 4 Er → 3 Pb + 2 Er2Se3   -18.70 ± 0.5 eV
BaSe + EuSe: no products of lower energy found

---

TiO2 + Th → Ti + ThO2   −68 ± 1.8 kcal/mol
WS2 + CuS: no products of lower energy found
Be3N2 + CeN: no products of lower energy found
Cr2S3 + 2 Y → 2 Cr + Y2S3   −175 ± 6 kcal/mol
SmF3 + Tl: no products of lower energy found
15 Nd2Se3 + 5 Bi2Se3 → 6 Bi + Bi4Se3 + 3 Nd10Se19   −16 ± 40 kcal/mol
Ga2O3 + 2 Ce → 2 Ga + Ce2O3   −170 ± 3 kcal/mol
Sm2S3 + Mg → MgS + 2 SmS   −27 ± 5 kcal/mol

---

Hg2F2 + GaF3: no products of lower energy found
Bi2Te3 + 2 Y → 2 Bi + Y2Te3   -7.55 ± 0.3 eV